Relaxed crystal structure (computed, ±0.03 eV per atom)

### Li3Fe2V2O8
Space group P-1 (No. 2), 15 atoms in the conventional cell
Cell: a = 5.812 Å, b = 5.823 Å, c = 5.825 Å, α = 60.93 °, β = 60.17 °, γ = 60.17 °
Li ×1 at 0.5000 0.5000 0.0000; neighbours 6 O at 2.14–2.21 Å
Li ×1 at 0.0000 0.5000 0.0000; neighbours 6 O at 2.11–2.17 Å
Li ×1 at 0.5000 0.5000 0.5000; neighbours 6 O at 2.08–2.14 Å
V ×1 at 0.5000 0.0000 0.5000; neighbours 6 O at 1.97–2.03 Å
V ×1 at 0.0000 0.0000 0.5000; neighbours 6 O at 1.90–2.00 Å
Fe ×1 at 0.0000 0.5000 0.5000; neighbours 6 O at 1.98–2.01 Å
Fe ×1 at 0.0000 0.0000 0.0000; neighbours 6 O at 2.01–2.04 Å
O ×2 at 0.2452 0.2354 0.2776; neighbours 2 V at 1.98 Å, 1 Fe at 2.00 Å, 2 Li at 2.16 Å
O ×2 at 0.2188 0.7652 0.2726; neighbours 1 V at 1.90 Å, 2 Fe at 2.01–2.04 Å, 2 Li at 2.11–2.21 Å
O ×2 at 0.7590 0.7567 0.2644; neighbours 1 V at 1.97 Å, 2 Fe at 1.98–2.01 Å, 2 Li at 2.14 Å
O ×2 at 0.2429 0.7662 0.7405; neighbours 2 V at 2.00–2.03 Å, 1 Fe at 2.02 Å, 3 Li at 2.08–2.14 Å
Volume 140.7 Å³ per formula unit, formation energy -32.47 eV per formula unit